# Crystal structures (computed, machine-learned potential, ±0.05 eV per atom)

### CuH5PO5
Space group P2_1/c (No. 14), 48 atoms in the conventional cell
Cell: a = 7.102 Å, b = 7.345 Å, c = 8.698 Å, β = 110.38 °
Cu ×4 at 0.2289 0.5293 0.5867
P ×4 at 0.9151 0.7809 0.6725
H ×4 at 0.8767 0.9322 0.5697
H ×4 at 0.2845 0.7522 0.3857
H ×4 at 0.5011 0.6973 0.5110
H ×4 at 0.6382 0.5495 0.7408
H ×4 at 0.5823 0.4133 0.8546
O ×4 at 0.1285 0.7169 0.6988
O ×4 at 0.2447 0.3634 0.4116
O ×4 at 0.1000 0.3371 0.6643
O ×4 at 0.3625 0.7244 0.5021
O ×4 at 0.5317 0.5161 0.7814
Volume 106.3 Å³ per formula unit, formation energy -15.80 eV per formula unit

### LaPtSi2
Space group Cmcm (No. 63), 16 atoms in the conventional cell
Cell: a = 4.329 Å, b = 16.785 Å, c = 4.244 Å
La ×4 at 0.5000 0.3942 0.7500
Si ×4 at 0.0000 0.2492 0.7500
Si ×4 at 0.0000 0.4631 0.2500
Pt ×4 at 0.0000 0.3192 0.2500
Volume 77.1 Å³ per formula unit, formation energy -4.17 eV per formula unit

### CaPdSb
Space group Pnma (No. 62), 12 atoms in the conventional cell
Cell: a = 7.300 Å, b = 4.600 Å, c = 7.867 Å
Ca ×4 at 0.4951 0.7500 0.2975
Sb ×4 at 0.8008 0.7500 0.5933
Pd ×4 at 0.6858 0.7500 0.9202
Volume 66.0 Å³ per formula unit, formation energy -2.98 eV per formula unit

---

### Co2RuO4
Space group Cc (No. 9), 56 atoms in the conventional cell
Cell: a = 10.300 Å, b = 6.019 Å, c = 10.009 Å, β = 107.70 °
Co ×4 at 0.8753 0.7199 0.8741; neighbours 4 O at 1.94–1.99 Å
Co ×4 at 0.5620 0.9783 0.6894; neighbours 6 O at 2.02–2.16 Å
Co ×4 at 0.7411 0.2260 0.9913; neighbours 4 O at 1.91–1.96 Å
Co ×4 at 0.3182 0.7333 0.6893; neighbours 6 O at 2.01–2.16 Å
Ru ×4 at 0.5625 0.7189 0.9494; neighbours 6 O at 1.99–2.06 Å, 1 Ru at 2.55 Å
Ru ×4 at 0.5624 0.4762 0.6758; neighbours 6 O at 1.98–2.04 Å, 1 Ru at 2.55 Å
O ×4 at 0.6726 0.7092 0.8108; neighbours 2 Co at 1.99–2.13 Å, 2 Ru at 2.04 Å
O ×4 at 0.4484 0.9446 0.8212; neighbours 3 Co at 1.96–2.02 Å, 1 Ru at 1.99 Å
O ×4 at 0.9509 0.9851 0.8111; neighbours 2 Co at 1.96–2.14 Å, 2 Ru at 2.03–2.06 Å
O ×4 at 0.4478 0.7289 0.5740; neighbours 3 Co at 1.94–2.04 Å, 1 Ru at 2.00 Å
O ×4 at 0.1777 0.7357 0.7916; neighbours 3 Co at 1.91–2.03 Å, 1 Ru at 2.00 Å
O ×4 at 0.6944 0.4970 0.5675; neighbours 2 Co at 1.95–2.16 Å, 2 Ru at 1.98 Å
O ×4 at 0.9391 0.7418 0.5681; neighbours 2 Co at 1.96–2.16 Å, 2 Ru at 1.98–2.00 Å
O ×4 at 0.6766 0.0340 0.5614; neighbours 3 Co at 1.91–2.02 Å, 1 Ru at 2.01 Å
Volume 73.9 Å³ per formula unit, formation energy -8.08 eV per formula unit

---

### Mg15Co
Space group P-6m2 (No. 187), 16 atoms in the conventional cell
Cell: a = 6.270 Å, c = 10.052 Å
Mg ×1 at 0.6667 0.3333 0.0000; neighbours 12 Mg at 3.14–3.18 Å
Mg ×3 at 0.6613 0.8307 0.5000; neighbours 10 Mg at 3.01–3.19 Å, 2 Co at 3.14 Å
Mg ×3 at 0.6707 0.8353 0.0000; neighbours 12 Mg at 3.08–3.22 Å
Mg ×6 at 0.8281 0.6562 0.2635; neighbours 1 Co at 2.95 Å, 11 Mg at 3.01–3.23 Å
Mg ×2 at 0.3333 0.6667 0.2461; neighbours 12 Mg at 3.08–3.14 Å
Co ×1 at 0.6667 0.3333 0.5000; neighbours 12 Mg at 2.95–3.14 Å
Volume 342.2 Å³ per formula unit, formation energy 0.93 eV per formula unit

---

### HgPd5Se
Space group P4/mmm (No. 123), 7 atoms in the conventional cell
Cell: a = 3.997 Å, c = 7.005 Å
Hg ×1 at 0.0000 0.0000 0.0000; neighbours 12 Pd at 2.83 Å
Pd ×1 at 0.5000 0.5000 0.0000; neighbours 4 Hg at 2.83 Å, 8 Pd at 2.83 Å
Pd ×4 at 0.0000 0.5000 0.7145; neighbours 2 Se at 2.50 Å, 6 Pd at 2.83 Å, 2 Hg at 2.83 Å
Se ×1 at 0.5000 0.5000 0.5000; neighbours 8 Pd at 2.50 Å
Volume 111.9 Å³ per formula unit, formation energy -1.99 eV per formula unit

---

### ZnBiMoO5
Space group Pbca (No. 61), 64 atoms in the conventional cell
Cell: a = 5.333 Å, b = 15.445 Å, c = 9.755 Å
Zn ×8 at 0.5079 0.9155 0.8674; neighbours 5 O at 1.98–2.32 Å
Bi ×8 at 0.9811 0.7460 0.3637; neighbours 6 O at 2.12–2.83 Å
Mo ×8 at 0.0292 0.0680 0.8798; neighbours 6 O at 1.84–2.35 Å
O ×8 at 0.9004 0.1791 0.8142; neighbours 1 Mo at 1.96 Å, 2 Bi at 2.18–2.39 Å
O ×8 at 0.1816 0.5491 0.4719; neighbours 2 Mo at 1.86–2.18 Å, 1 Zn at 2.09 Å
O ×8 at 0.2745 0.6645 0.2705; neighbours 2 Zn at 1.99–2.32 Å, 2 Bi at 2.12–2.20 Å
O ×8 at 0.6567 0.0196 0.7772; neighbours 2 Mo at 1.84–2.35 Å, 1 Zn at 2.00 Å
O ×8 at 0.2853 0.3762 0.4763; neighbours 1 Mo at 1.87 Å, 1 Zn at 1.98 Å, 2 Bi at 2.61–2.83 Å
Volume 100.4 Å³ per formula unit, formation energy -13.23 eV per formula unit

---

### ZrVFe
Space group Amm2 (No. 38), 24 atoms in the conventional cell
Cell: a = 8.264 Å, b = 5.127 Å, c = 8.765 Å
Zr ×4 at 0.1819 0.0000 0.3341; neighbours 5 V at 2.94–3.00 Å, 7 Fe at 2.95–3.02 Å, 4 Zr at 3.01–3.13 Å
Zr ×4 at 0.3073 0.0000 0.6673; neighbours 5 Fe at 2.91–3.02 Å, 7 V at 2.97–3.02 Å, 4 Zr at 3.10–3.18 Å
V ×4 at 0.5000 0.2460 0.4123; neighbours 2 Fe at 2.50–2.57 Å, 4 V at 2.52–2.63 Å, 6 Zr at 2.97–3.02 Å
V ×4 at 0.2412 0.0000 0.0029; neighbours 4 Fe at 2.50–2.57 Å, 2 V at 2.63 Å, 6 Zr at 2.94–3.00 Å
Fe ×2 at 0.0000 0.0000 0.8291; neighbours 4 Fe at 2.47–2.61 Å, 2 V at 2.51 Å, 6 Zr at 2.91–2.97 Å
Fe ×4 at 0.0000 0.7568 0.5862; neighbours 4 Fe at 2.47–2.63 Å, 2 V at 2.50 Å, 6 Zr at 2.92–2.95 Å
Fe ×2 at 0.5000 0.0000 0.1654; neighbours 6 V at 2.50–2.57 Å, 6 Zr at 3.02 Å
Volume 46.4 Å³ per formula unit, formation energy -0.57 eV per formula unit

---

### Mg2Sn
Space group Fddd (No. 70), 24 atoms in the conventional cell, origin choice 2
Cell: a = 5.272 Å, b = 9.552 Å, c = 10.795 Å
Mg ×16 at 0.8750 0.7061 0.3750; neighbours 5 Mg at 3.06–3.23 Å, 5 Sn at 3.09–3.16 Å
Sn ×8 at 0.1250 0.6250 0.6250; neighbours 10 Mg at 3.09–3.16 Å
Volume 68.0 Å³ per formula unit, formation energy -0.37 eV per formula unit

---

### Na4BaTi2B2Si10O30
Space group P-1 (No. 2), 49 atoms in the conventional cell
Cell: a = 7.362 Å, b = 9.714 Å, c = 10.501 Å, α = 64.69 °, β = 87.49 °, γ = 79.17 °
Ba ×1 at 0.0000 0.0000 0.0000; neighbours 12 O at 2.74–3.43 Å
Na ×2 at 0.5236 0.2866 0.0261; neighbours 6 O at 2.25–2.98 Å
Na ×2 at 0.5286 0.3155 0.4155; neighbours 6 O at 2.32–2.94 Å
Ti ×2 at 0.4452 0.8362 0.2664; neighbours 6 O at 1.93–2.04 Å
Si ×2 at 0.1921 0.4294 0.1583; neighbours 4 O at 1.59–1.64 Å
Si ×2 at 0.1135 0.8729 0.7247; neighbours 4 O at 1.59–1.66 Å, 1 B at 2.17 Å
Si ×2 at 0.2126 0.6587 0.2749; neighbours 4 O at 1.60–1.63 Å
Si ×2 at 0.2034 0.1840 0.7060; neighbours 4 O at 1.58–1.64 Å
Si ×2 at 0.2676 0.0834 0.2929; neighbours 4 O at 1.60–1.64 Å
B ×2 at 0.1593 0.6344 0.8828; neighbours 4 O at 1.44–1.55 Å, 1 Si at 2.17 Å
O ×2 at 0.9759 0.4375 0.1480; neighbours 1 B at 1.44 Å, 1 Si at 1.59 Å
O ×2 at 0.0080 0.2652 0.7446; neighbours 2 Si at 1.63 Å, 1 Ba at 2.82 Å
O ×2 at 0.0717 0.1041 0.3655; neighbours 2 Si at 1.62 Å
O ×2 at 0.3144 0.6737 0.3985; neighbours 1 Si at 1.60 Å, 1 Ti at 1.98 Å, 1 Na at 2.36 Å
O ×2 at 0.1610 0.0411 0.6765; neighbours 2 Si at 1.59–1.63 Å, 1 Ba at 3.43 Å
O ×2 at 0.2387 0.4900 0.2736; neighbours 2 Si at 1.62 Å, 1 Na at 2.53 Å
O ×2 at 0.2649 0.7161 0.7480; neighbours 1 B at 1.55 Å, 1 Si at 1.64 Å, 2 Na at 2.32–2.88 Å
O ×2 at 0.0750 0.7826 0.8949; neighbours 1 B at 1.51 Å, 1 Si at 1.66 Å, 1 Ba at 2.74 Å, 1 Na at 2.98 Å
O ×2 at 0.2769 0.5266 0.0055; neighbours 1 B at 1.45 Å, 1 Si at 1.64 Å, 2 Na at 2.45–2.61 Å
O ×2 at 0.3219 0.2562 0.2166; neighbours 2 Si at 1.64 Å, 2 Na at 2.39–2.94 Å
O ×2 at 0.3447 0.0999 0.8457; neighbours 1 Si at 1.64 Å, 1 Ti at 1.93 Å, 1 Ba at 3.04 Å
O ×2 at 0.3246 0.7658 0.1433; neighbours 1 Si at 1.63 Å, 1 Ti at 2.00 Å, 1 Na at 2.25 Å, 1 Ba at 2.91 Å
O ×2 at 0.2563 0.0189 0.1743; neighbours 1 Si at 1.63 Å, 1 Ti at 1.93 Å, 1 Ba at 2.77 Å
O ×2 at 0.4250 0.9450 0.3918; neighbours 1 Si at 1.60 Å, 1 Ti at 2.00 Å, 1 Na at 2.44 Å
O ×2 at 0.3317 0.2914 0.5995; neighbours 1 Si at 1.58 Å, 1 Ti at 2.04 Å, 1 Na at 2.32 Å
Volume 666.2 Å³ per formula unit, formation energy -142.51 eV per formula unit

---

### Al2TiO5
Space group Cmc2_1 (No. 36), 32 atoms in the conventional cell
Cell: a = 3.618 Å, b = 9.404 Å, c = 9.490 Å
Ti ×4 at 0.5000 0.1270 0.0619; neighbours 6 O at 1.81–2.14 Å
Al ×4 at 0.5000 0.1423 0.4311; neighbours 6 O at 1.82–2.16 Å
Al ×4 at 0.5000 0.1906 0.7545; neighbours 6 O at 1.82–2.04 Å
O ×4 at 0.5000 0.0583 0.6126; neighbours 1 Ti at 1.81 Å, 2 Al at 1.83–1.90 Å
O ×4 at 0.5000 0.0443 0.8802; neighbours 2 Al at 1.82 Å, 1 Ti at 1.89 Å
O ×4 at 0.5000 0.2459 0.2540; neighbours 3 Al at 1.91–1.94 Å, 1 Ti at 2.14 Å
O ×4 at 0.5000 0.3169 0.5795; neighbours 2 Ti at 1.89 Å, 2 Al at 2.04–2.16 Å
O ×4 at 0.5000 0.3077 0.9263; neighbours 3 Al at 1.87–1.97 Å, 1 Ti at 2.13 Å
Volume 80.7 Å³ per formula unit, formation energy -26.91 eV per formula unit